## Crystal structure (computed, from a machine-learned potential, ±0.03 eV per atom)

### CuNiInSe3
Space group Cc (No. 9), 96 atoms in the conventional cell
Cell: a = 8.034 Å, b = 24.226 Å, c = 11.188 Å, β = 90.09 °
In ×4 at 0.5844 0.0793 0.7569
In ×4 at 0.5953 0.7536 0.7483
In ×4 at 0.0700 0.9169 0.7441
In ×4 at 0.3335 0.8359 0.0002
Cu ×4 at 0.5906 0.9168 0.7490
Cu ×4 at 0.0831 0.0808 0.7522
Cu ×4 at 0.0777 0.7529 0.7486
Cu ×4 at 0.3339 0.1626 0.0007
Ni ×4 at 0.3318 0.9983 0.5084
Ni ×4 at 0.3315 0.6688 0.4867
Ni ×4 at 0.8345 0.8346 0.5022
Ni ×4 at 0.8320 0.0004 0.9988
Se ×4 at 0.0637 0.1623 0.6255
Se ×4 at 0.0832 0.8295 0.6162
Se ×4 at 0.5873 0.9951 0.6154
Se ×4 at 0.1016 0.6694 0.6272
Se ×4 at 0.5861 0.8395 0.6166
Se ×4 at 0.0772 0.0051 0.6147
Se ×4 at 0.8494 0.7462 0.8845
Se ×4 at 0.3428 0.9244 0.8725
Se ×4 at 0.8495 0.0828 0.8868
Se ×4 at 0.3187 0.0806 0.8819
Se ×4 at 0.3237 0.7466 0.8751
Se ×4 at 0.8184 0.9177 0.8876
Volume 136.1 Å³ per formula unit, formation energy -2.55 eV per formula unit